Crystal structures (computed, ±0.03 eV/atom)

### Sm3Eu3S8
Space group C2 (No. 5), 28 atoms in the conventional cell
Cell: a = 11.978 Å, b = 8.472 Å, c = 8.464 Å, β = 134.72 °
Sm ×4 at 0.8757 0.7512 0.1240; neighbours 8 S at 2.81–3.07 Å
Sm ×2 at 0.5000 0.8721 0.0000; neighbours 8 S at 2.79–3.01 Å
Eu ×2 at 0.0000 0.1275 0.5000; neighbours 8 S at 2.86–3.06 Å
Eu ×4 at 0.2507 0.4986 0.6238; neighbours 8 S at 2.85–3.07 Å
S ×4 at 0.3296 0.1747 0.7587; neighbours 3 Sm at 2.81–3.01 Å, 3 Eu at 2.86–3.04 Å
S ×4 at 0.4227 0.5746 0.0991; neighbours 3 Sm at 2.83–3.01 Å, 3 Eu at 2.86–3.03 Å
S ×4 at 0.6777 0.3215 0.6093; neighbours 3 Sm at 2.81–3.07 Å, 3 Eu at 2.85–3.06 Å
S ×4 at 0.5758 0.9295 0.7595; neighbours 3 Sm at 2.79–3.02 Å, 3 Eu at 2.88–3.07 Å
Volume 305.2 Å³ per formula unit, formation energy -2.360 eV/atom

---

### Eu2SnS4
Space group Pbam (No. 55), 14 atoms in the conventional cell
Cell: a = 7.298 Å, b = 11.441 Å, c = 4.034 Å
Eu ×4 at 0.4105 0.8202 0.5000; neighbours 7 S at 2.90–3.17 Å
Sn ×2 at 0.5000 0.5000 0.0000; neighbours 6 S at 2.46–2.67 Å
S ×4 at 0.6260 0.6995 0.0000; neighbours 1 Sn at 2.46 Å, 4 Eu at 2.90 Å
S ×4 at 0.2766 0.5564 0.5000; neighbours 2 Sn at 2.67 Å, 3 Eu at 3.02–3.17 Å
Volume 168.4 Å³ per formula unit, formation energy -1.641 eV/atom

---

### SrEuS2
Space group R-3m (No. 166), 12 atoms in the conventional cell
Cell: a = 4.216 Å, c = 20.677 Å
Sr ×3 at 0.6667 0.3333 0.8333; neighbours 6 S at 2.99 Å
Eu ×3 at 0.0000 0.0000 0.0000; neighbours 6 S at 2.97 Å
S ×6 at 0.0000 0.0000 0.7490; neighbours 3 Eu at 2.97 Å, 3 Sr at 2.99 Å
Volume 106.1 Å³ per formula unit, formation energy -2.477 eV/atom
Same arrangement of atoms: PrUS2, NaNdSe2, YbTmS2, NaLuS2

---

### Tb2EuS4
Space group I-42d (No. 122), 28 atoms in the conventional cell
Cell: a = 8.429 Å, c = 8.378 Å
Tb ×8 at 0.3741 0.2500 0.6250; neighbours 8 S at 2.74–3.04 Å
Eu ×4 at 0.0000 0.5000 0.7500; neighbours 8 S at 2.87–3.05 Å
S ×16 at 0.5746 0.8269 0.9391; neighbours 4 Tb at 2.74–3.04 Å, 2 Eu at 2.87–3.05 Å
Volume 148.8 Å³ per formula unit, formation energy -2.414 eV/atom
Same arrangement of atoms: Sm2EuS4, CaHo2S4, EuGd2S4, EuEr2S4

---

### TbEu4S5
Space group I4/mmm (No. 139), 20 atoms in the conventional cell
Cell: a = 4.117 Å, c = 29.124 Å
Tb ×2 at 0.0000 0.0000 0.0000; neighbours 6 S at 2.77–2.91 Å
Eu ×4 at 0.5000 0.5000 0.9007; neighbours 6 S at 2.89–2.91 Å
Eu ×4 at 0.0000 0.0000 0.8007; neighbours 6 S at 2.91–3.04 Å
S ×4 at 0.5000 0.5000 0.5949; neighbours 1 Tb at 2.77 Å, 5 Eu at 2.91–3.04 Å
S ×2 at 0.5000 0.5000 0.0000; neighbours 2 Eu at 2.89 Å, 4 Tb at 2.91 Å
S ×4 at 0.5000 0.5000 0.8007; neighbours 6 Eu at 2.91–2.95 Å
Volume 246.9 Å³ per formula unit, formation energy -2.418 eV/atom
Same arrangement of atoms: Mn4FeO5, Pb4SnS5, CdMn4O5, CuNi4O5

---

### TlEuS2
Space group R-3m (No. 166), 12 atoms in the conventional cell
Cell: a = 4.062 Å, c = 22.125 Å
Eu ×3 at 0.6667 0.3333 0.3333; neighbours 6 S at 2.78 Å
Tl ×3 at 0.3333 0.6667 0.1667; neighbours 6 S at 3.21 Å
S ×6 at 0.6667 0.3333 0.0677; neighbours 3 Eu at 2.78 Å, 3 Tl at 3.21 Å
Volume 105.4 Å³ per formula unit, formation energy -1.404 eV/atom
Same arrangement of atoms: TlErS2, TlYS2, TlScSe2, KBiS2


Crystal structures (±0.04 eV per atom)

EuU2S5
Space group Pnma (No. 62), 32 atoms in the conventional cell
Cell: a = 11.814 Å, b = 7.951 Å, c = 7.335 Å
Eu ×4 at 0.0068 0.2500 0.5744; neighbours 8 S at 2.67–3.66 Å
U ×8 at 0.3205 0.0002 0.5157; neighbours 8 S at 2.75–3.00 Å
S ×4 at 0.2838 0.2500 0.7963; neighbours 2 Eu at 2.80–3.66 Å, 4 U at 2.84–2.89 Å
S ×4 at 0.1856 0.2500 0.3214; neighbours 1 Eu at 2.81 Å, 4 U at 2.92–3.00 Å
S ×4 at 0.0004 0.2500 0.9667; neighbours 1 Eu at 2.88 Å, 4 U at 2.91 Å
S ×8 at 0.1062 0.5410 0.6630; neighbours 2 Eu at 2.67–2.75 Å, 2 U at 2.75–2.77 Å
Volume 172.3 Å³ per formula unit, formation energy -15.31 eV per formula unit

EuZrS3
Space group Pnma (No. 62), 20 atoms in the conventional cell
Cell: a = 7.103 Å, b = 9.675 Å, c = 6.623 Å
Eu ×4 at 0.5866 0.7500 0.9707; neighbours 8 S at 2.91–3.35 Å
Zr ×4 at 0.5000 0.5000 0.5000; neighbours 6 S at 2.52–2.56 Å
S ×4 at 0.4776 0.7500 0.3944; neighbours 2 Zr at 2.52 Å, 2 Eu at 2.91 Å
S ×8 at 0.6931 0.4471 0.1862; neighbours 2 Zr at 2.54 Å, 3 Eu at 2.94–3.35 Å
Volume 113.8 Å³ per formula unit, formation energy -10.33 eV per formula unit